## Crystal structures (calculated, machine-learned potential, ±0.03 eV per atom)

### PbMnVO5
Space group Pnma (No. 62), 32 atoms in the conventional cell
Cell: a = 7.636 Å, b = 5.786 Å, c = 9.551 Å
Mn ×4 at 0.0000 0.0000 0.0000
V ×4 at 0.6817 0.7500 0.7898
Pb ×4 at 0.9287 0.2500 0.6740
O ×4 at 0.8603 0.7500 0.9129
O ×4 at 0.5010 0.7500 0.8847
O ×8 at 0.6724 0.5031 0.6889
O ×4 at 0.8823 0.2500 0.9149
Volume 105.5 Å³ per formula unit, formation energy -16.22 eV per formula unit

---

### Rb2SeO4
Space group Pnma (No. 62), 28 atoms in the conventional cell
Cell: a = 7.908 Å, b = 6.095 Å, c = 10.692 Å
Rb ×4 at 0.5090 0.7500 0.7956
Rb ×4 at 0.8314 0.7500 0.0877
Se ×4 at 0.2714 0.7500 0.0797
O ×8 at 0.7997 0.4696 0.8489
O ×4 at 0.1978 0.7500 0.9359
O ×4 at 0.0220 0.2500 0.5805
Volume 128.8 Å³ per formula unit, formation energy -11.63 eV per formula unit

---

### Cu3Te
Space group Pm-3m (No. 221), 4 atoms in the conventional cell
Cell: a = 3.917 Å
Cu ×3 at 0.0000 0.5000 0.5000
Te ×1 at 0.0000 0.0000 0.0000
Volume 60.1 Å³ per formula unit, formation energy 0.20 eV per formula unit